## Crystal structure (computed, from a machine-learned potential, ±0.03 eV/atom)

### CdNI3O
Space group P1 (No. 1), 24 atoms in the conventional cell
Cell: a = 6.971 Å, b = 7.573 Å, c = 15.776 Å, α = 89.98 °, β = 88.63 °, γ = 78.60 °
Cd ×1 at 0.0197 0.6896 0.5080; neighbours 4 I at 2.73–2.81 Å
Cd ×1 at 0.1004 0.3427 0.0179; neighbours 4 I at 2.77–2.79 Å
Cd ×1 at 0.5182 0.6900 0.5084; neighbours 4 I at 2.73–2.80 Å
Cd ×1 at 0.5972 0.3349 0.0184; neighbours 4 I at 2.78–2.80 Å
I ×1 at 0.9368 0.0551 0.4878; neighbours 1 Cd at 2.73 Å
I ×1 at 0.1945 0.9861 0.9612; neighbours 1 Cd at 2.79 Å
I ×1 at 0.4371 0.0552 0.4872; neighbours 1 Cd at 2.73 Å
I ×1 at 0.6867 0.9766 0.9636; neighbours 1 Cd at 2.79 Å
I ×1 at 0.5760 0.4962 0.3605; neighbours 1 Cd at 2.74 Å
I ×1 at 0.5570 0.5211 0.8644; neighbours 1 Cd at 2.80 Å
I ×1 at 0.0781 0.4928 0.3607; neighbours 1 Cd at 2.74 Å
I ×1 at 0.0482 0.5261 0.8641; neighbours 1 Cd at 2.79 Å
I ×1 at 0.7911 0.5564 0.6319; neighbours 2 Cd at 2.80 Å
I ×1 at 0.2931 0.5469 0.6301; neighbours 2 Cd at 2.80 Å
I ×1 at 0.3008 0.5488 0.1150; neighbours 2 Cd at 2.78 Å
I ×1 at 0.8500 0.3083 0.1535; neighbours 2 Cd at 2.77 Å
N ×1 at 0.2836 0.9561 0.2597; neighbours 1 N at 1.10 Å
N ×1 at 0.3432 0.0370 0.2117; neighbours 1 N at 1.10 Å
N ×1 at 0.4337 0.9696 0.7357; neighbours 1 N at 1.10 Å
N ×1 at 0.4668 0.1055 0.7351; neighbours 1 N at 1.10 Å
O ×1 at 0.8066 0.8226 0.2019; neighbours 1 O at 1.21 Å
O ×1 at 0.7861 0.9037 0.2684; neighbours 1 O at 1.21 Å
O ×1 at 0.9438 0.1188 0.7433; neighbours 1 O at 1.21 Å
O ×1 at 0.9513 0.9596 0.7326; neighbours 1 O at 1.21 Å
Volume 204.0 Å³ per formula unit, formation energy -0.219 eV/atom


## Crystal structures (±1.2 kcal/mol per atom)

Sc3PbC
Space group Pm-3m (No. 221), 5 atoms in the conventional cell
Cell: a = 4.513 Å
Sc ×3; neighbours 2 C at 2.26 Å, 8 Sc at 3.19 Å, 4 Pb at 3.19 Å
Pb ×1; neighbours 12 Sc at 3.19 Å
C ×1; neighbours 6 Sc at 2.26 Å
Volume 91.9 Å³ per formula unit, formation energy -94 kcal/mol

LiFeF3
Space group C2/m (No. 12), 40 atoms in the conventional cell
Cell: a = 9.530 Å, b = 8.743 Å, c = 5.585 Å, β = 93.59 °
Li ×4; neighbours 4 F at 1.77–1.94 Å
Li ×4; neighbours 6 F at 1.95–2.21 Å
Fe ×4; neighbours 6 F at 1.99–2.18 Å
Fe ×4; neighbours 6 F at 2.01–2.13 Å
F ×4; neighbours 1 Li at 1.90 Å, 3 Fe at 2.13–2.18 Å
F ×4; neighbours 3 Li at 1.77–2.00 Å, 1 Fe at 1.99 Å
F ×8; neighbours 1 Li at 1.95 Å, 2 Fe at 2.01 Å
F ×8; neighbours 2 Li at 1.94–2.21 Å, 2 Fe at 2.06–2.12 Å
Volume 58.1 Å³ per formula unit, formation energy -309 kcal/mol

Li2VF7
Space group Imm2 (No. 44), 20 atoms in the conventional cell
Cell: a = 5.805 Å, b = 6.439 Å, c = 7.293 Å
Li ×4; neighbours 4 F at 1.70–1.98 Å
V ×2; neighbours 6 F at 1.70–1.91 Å
F ×8; neighbours 1 V at 1.77 Å, 1 Li at 1.98 Å
F ×2; neighbours 2 Li at 1.89 Å, 1 V at 1.91 Å
F ×2; neighbours 2 Li at 1.70 Å
F ×2; neighbours 1 V at 1.70 Å
Volume 136.3 Å³ per formula unit, formation energy -636 kcal/mol

ErCdHg2
Space group Fm-3m (No. 225), 16 atoms in the conventional cell
Cell: a = 7.020 Å
Er ×4; neighbours 8 Hg at 3.04 Å, 6 Cd at 3.51 Å
Cd ×4; neighbours 8 Hg at 3.04 Å, 6 Er at 3.51 Å
Hg ×8; neighbours 4 Er at 3.04 Å, 4 Cd at 3.04 Å
Volume 86.5 Å³ per formula unit, formation energy -45 kcal/mol

Tb4CoB13
Space group P4/mnc (No. 128), 36 atoms in the conventional cell
Cell: a = 7.306 Å, c = 6.902 Å
Tb ×8; neighbours 15 B at 2.57–2.91 Å, 1 Co at 2.69 Å, 7 Tb at 3.45–3.81 Å
Co ×2; neighbours 8 B at 2.16 Å, 4 Tb at 2.69 Å
B ×16; neighbours 3 B at 1.79–1.80 Å, 1 Co at 2.16 Å, 4 Tb at 2.57–2.69 Å
B ×2; neighbours 4 Tb at 2.66 Å
B ×8; neighbours 3 B at 1.79–1.88 Å, 6 Tb at 2.72–2.91 Å
Volume 184.2 Å³ per formula unit, formation energy -210 kcal/mol

HoTe2
Space group P4/nmm (No. 129), 6 atoms in the conventional cell
Cell: a = 4.375 Å, c = 8.737 Å
Ho ×2; neighbours 9 Te at 3.12–3.23 Å, 4 Ho at 4.37 Å
Te ×2; neighbours 5 Ho at 3.12–3.21 Å
Te ×2; neighbours 4 Te at 3.09 Å, 4 Ho at 3.23 Å
Volume 83.6 Å³ per formula unit, formation energy -95 kcal/mol

Mg6CoSb
Space group Amm2 (No. 38), 16 atoms in the conventional cell
Cell: a = 4.890 Å, b = 6.276 Å, c = 10.556 Å
Mg ×4; neighbours 8 Mg at 3.02–3.18 Å, 2 Co at 3.05–3.09 Å, 2 Sb at 3.06 Å
Mg ×4; neighbours 8 Mg at 2.90–3.37 Å, 2 Co at 2.96 Å, 2 Sb at 3.09 Å
Mg ×2; neighbours 10 Mg at 2.93–3.21 Å, 2 Co at 2.99 Å
Mg ×2; neighbours 10 Mg at 3.00–3.14 Å, 2 Sb at 3.05 Å
Co ×2; neighbours 10 Mg at 2.96–3.09 Å, 2 Sb at 3.14 Å
Sb ×2; neighbours 10 Mg at 3.05–3.09 Å, 2 Co at 3.14 Å
Volume 162.0 Å³ per formula unit, formation energy 7 kcal/mol

Li5V3P8O29
Space group P1 (No. 1), 90 atoms in the conventional cell
Cell: a = 9.535 Å, b = 9.554 Å, c = 14.023 Å, α = 89.77 °, β = 89.69 °, γ = 60.16 °
Li: neighbours 3 to 5 O at 1.80–2.28 Å
V: neighbours 6 O at 1.76–2.02 Å
P: neighbours 4 O at 1.46–1.61 Å
O: neighbours 1 to 2 P at 1.46–1.61 Å, 0 to 3 Li at 1.80–2.28 Å, 0 to 1 V at 1.76–2.02 Å
Volume 554.0 Å³ per formula unit, formation energy -2572 kcal/mol